Relaxed crystal structures (computed, ±5 kJ/mol per atom)

### Rb5Bi4
Space group Cm (No. 8), 18 atoms in the conventional cell
Cell: a = 12.820 Å, b = 5.731 Å, c = 11.935 Å, β = 112.53 °
Rb ×2 at 0.5936 0.0000 0.8900; neighbours 7 Bi at 3.76–3.90 Å, 8 Rb at 4.19–4.85 Å
Rb ×2 at 0.3987 0.0000 0.1051; neighbours 7 Bi at 3.76–3.90 Å, 8 Rb at 4.19–4.85 Å
Rb ×2 at 0.7495 0.5000 0.6656; neighbours 6 Bi at 3.83–3.90 Å, 9 Rb at 4.19–4.90 Å
Rb ×2 at 0.2420 0.5000 0.3298; neighbours 6 Bi at 3.83–3.91 Å, 9 Rb at 4.19–4.90 Å
Rb ×2 at 0.4941 0.0000 0.4965; neighbours 4 Bi at 3.70 Å, 8 Rb at 4.21–4.37 Å
Bi ×2 at 0.4494 0.5000 0.6697; neighbours 1 Bi at 3.00 Å, 8 Rb at 3.70–3.91 Å
Bi ×2 at 0.5428 0.5000 0.3257; neighbours 1 Bi at 3.00 Å, 8 Rb at 3.71–3.90 Å
Bi ×2 at 0.8860 0.0000 0.8868; neighbours 2 Bi at 3.00–3.04 Å, 7 Rb at 3.76–3.90 Å
Bi ×2 at 0.1064 0.0000 0.1087; neighbours 2 Bi at 3.00–3.04 Å, 7 Rb at 3.76–3.90 Å
Volume 405.0 Å³ per formula unit, formation energy -394 kJ/mol

---

### SiO2
Space group P1 (No. 1), 18 atoms in the conventional cell
Cell: a = 4.819 Å, b = 7.784 Å, c = 7.887 Å, α = 116.74 °, β = 102.12 °, γ = 99.08 °
Si ×1 at 0.2194 0.3684 0.9859; neighbours 4 O at 1.59–1.64 Å
Si ×1 at 0.2387 0.3864 0.3891; neighbours 4 O at 1.59–1.64 Å
Si ×1 at 0.1294 0.0065 0.3914; neighbours 4 O at 1.59–1.65 Å
Si ×1 at 0.7551 0.0094 0.6293; neighbours 4 O at 1.59–1.64 Å
Si ×1 at 0.8363 0.6219 0.6269; neighbours 4 O at 1.59–1.64 Å
Si ×1 at 0.8209 0.6074 0.9880; neighbours 4 O at 1.59–1.65 Å
O ×1 at 0.8063 0.7161 0.8529; neighbours 2 Si at 1.63 Å
O ×1 at 0.4166 0.0191 0.5568; neighbours 2 Si at 1.64 Å
O ×1 at 0.1335 0.1432 0.2854; neighbours 2 Si at 1.62 Å
O ×1 at 0.7621 0.7820 0.5608; neighbours 2 Si at 1.61 Å
O ×1 at 0.5458 0.4358 0.9660; neighbours 2 Si at 1.64 Å
O ×1 at 0.5724 0.4186 0.5064; neighbours 2 Si at 1.59 Å
O ×1 at 0.9892 0.1420 0.8572; neighbours 2 Si at 1.63 Å
O ×1 at 0.0540 0.4937 0.9093; neighbours 2 Si at 1.59 Å
O ×1 at 0.2369 0.4401 0.2143; neighbours 2 Si at 1.61 Å
O ×1 at 0.1060 0.5417 0.5508; neighbours 2 Si at 1.64 Å
O ×1 at 0.9697 0.7763 0.2195; neighbours 2 Si at 1.60 Å
O ×1 at 0.9079 0.0916 0.5099; neighbours 2 Si at 1.59 Å
Volume 41.2 Å³ per formula unit, formation energy -873 kJ/mol


Relaxed crystal structures (±0.05 eV per atom)

Cd3PCl3
Space group P-3m1 (No. 164), 14 atoms in the conventional cell
Cell: a = 7.608 Å, c = 7.093 Å
Cd ×2 at 0.6667 0.3333 0.9929
Cd ×3 at 0.5000 0.5000 0.5000
Cd ×1 at 0.0000 0.0000 0.0000
P ×2 at 0.6667 0.3333 0.6479
Cl ×6 at 0.3397 0.1698 0.1951
Volume 177.8 Å³ per formula unit, formation energy -6.43 eV per formula unit

Mn3ZnC
Space group Amm2 (No. 38), 10 atoms in the conventional cell
Cell: a = 4.186 Å, b = 2.803 Å, c = 10.129 Å
Mn ×2 at 0.0000 0.0000 0.0675
Mn ×2 at 0.5000 0.5000 0.9092
Mn ×2 at 0.5000 0.5000 0.1713
Zn ×2 at 0.0000 0.0000 0.8067
C ×2 at 0.5000 0.0000 0.0453
Volume 59.4 Å³ per formula unit, formation energy -0.02 eV per formula unit

NiCl
Space group Fm-3m (No. 225), 8 atoms in the conventional cell
Cell: a = 5.031 Å
Ni ×4 at 0.0000 0.5000 0.0000
Cl ×4 at 0.0000 0.0000 0.0000
Volume 31.8 Å³ per formula unit, formation energy -0.56 eV per formula unit
Same arrangement of atoms: CsH, CdTe, MgAl, LiF

C3H2
Space group C2/c (No. 15), 40 atoms in the conventional cell
Cell: a = 8.608 Å, b = 11.263 Å, c = 3.748 Å, β = 102.41 °
H ×8 at 0.1255 0.4300 0.6886
H ×8 at 0.4079 0.4310 0.9745
C ×8 at 0.0855 0.2496 0.8357
C ×8 at 0.1783 0.3512 0.8304
C ×8 at 0.3392 0.3516 0.9920
Volume 44.4 Å³ per formula unit, formation energy 0.07 eV per formula unit